Relaxed crystal structure (computed, ±3 kJ/mol per atom)

Li7Fe4P6O24
Space group Cc (No. 9), 164 atoms in the conventional cell
Cell: a = 13.961 Å, b = 13.433 Å, c = 9.687 Å, β = 93.06 °
Li ×4 at 0.3530 0.0812 0.1389; neighbours 3 O at 1.86–1.97 Å
Li ×4 at 0.3523 0.2865 0.2716; neighbours 3 O at 1.86–1.97 Å
Li ×4 at 0.6475 0.0814 0.3619; neighbours 3 O at 1.86–1.97 Å
Li ×4 at 0.1835 0.0447 0.9342; neighbours 3 O at 1.86–1.97 Å
Li ×4 at 0.6479 0.2862 0.2286; neighbours 3 O at 1.86–1.97 Å
Li ×4 at 0.8164 0.0453 0.5660; neighbours 3 O at 1.86–1.97 Å
Li ×4 at 0.2499 0.2486 0.0015; neighbours 6 O at 2.30–2.35 Å
Fe ×4 at 0.3921 0.1421 0.5341; neighbours 6 O at 1.94–2.06 Å
Fe ×4 at 0.5000 0.5341 0.2499; neighbours 6 O at 1.94–2.06 Å
Fe ×4 at 0.4999 0.2500 0.7499; neighbours 6 O at 2.04 Å
Fe ×4 at 0.6079 0.1420 0.9658; neighbours 6 O at 1.94–2.05 Å
P ×4 at 0.6100 0.9397 0.1450; neighbours 4 O at 1.53–1.54 Å
P ×4 at 0.4873 0.3423 0.0497; neighbours 4 O at 1.53–1.55 Å
P ×4 at 0.7976 0.1525 0.1703; neighbours 4 O at 1.53–1.55 Å
P ×4 at 0.5129 0.3422 0.4502; neighbours 4 O at 1.53–1.55 Å
P ×4 at 0.2024 0.1528 0.3293; neighbours 4 O at 1.53–1.55 Å
P ×4 at 0.3898 0.9394 0.3552; neighbours 4 O at 1.53–1.54 Å
O ×4 at 0.6916 0.9057 0.0576; neighbours 1 P at 1.53 Å, 3 Li at 1.86–2.34 Å
O ×4 at 0.5740 0.0433 0.1011; neighbours 1 P at 1.53 Å, 1 Fe at 1.94 Å
O ×4 at 0.3858 0.3284 0.0975; neighbours 1 P at 1.53 Å, 3 Li at 1.86–2.33 Å
O ×4 at 0.5539 0.2531 0.0849; neighbours 1 P at 1.54 Å, 1 Li at 1.91 Å, 1 Fe at 2.05 Å
O ×4 at 0.6388 0.9461 0.3008; neighbours 1 P at 1.54 Å, 1 Li at 1.91 Å, 1 Fe at 2.05 Å
O ×4 at 0.7419 0.1405 0.0307; neighbours 1 P at 1.53 Å, 1 Fe at 1.94 Å
O ×4 at 0.5353 0.4340 0.1172; neighbours 1 P at 1.53 Å, 1 Fe at 1.94 Å
O ×4 at 0.4465 0.2530 0.4149; neighbours 1 P at 1.54 Å, 1 Li at 1.91 Å, 1 Fe at 2.06 Å
O ×4 at 0.8579 0.0571 0.1930; neighbours 1 P at 1.54 Å, 1 Li at 1.91 Å, 1 Fe at 2.05 Å
O ×4 at 0.7300 0.1726 0.2857; neighbours 1 P at 1.53 Å, 3 Li at 1.86–2.35 Å
O ×4 at 0.5236 0.6415 0.1082; neighbours 1 P at 1.55 Å, 2 Fe at 2.03 Å
O ×4 at 0.3631 0.7451 0.1648; neighbours 1 P at 1.55 Å, 2 Fe at 2.03 Å
O ×4 at 0.4649 0.4338 0.3824; neighbours 1 P at 1.53 Å, 1 Fe at 1.94 Å
O ×4 at 0.5282 0.1365 0.6180; neighbours 1 P at 1.54 Å, 2 Fe at 2.03 Å
O ×4 at 0.6145 0.3285 0.4027; neighbours 1 P at 1.53 Å, 3 Li at 1.86–2.32 Å
O ×4 at 0.4715 0.1368 0.8822; neighbours 1 P at 1.54 Å, 2 Fe at 2.03 Å
O ×4 at 0.1422 0.0572 0.3066; neighbours 1 P at 1.54 Å, 1 Li at 1.91 Å, 1 Fe at 2.06 Å
O ×4 at 0.3607 0.9457 0.1995; neighbours 1 P at 1.54 Å, 1 Li at 1.91 Å, 1 Fe at 2.06 Å
O ×4 at 0.4765 0.6414 0.3916; neighbours 1 P at 1.55 Å, 2 Fe at 2.03 Å
O ×4 at 0.2700 0.1729 0.2137; neighbours 1 P at 1.53 Å, 3 Li at 1.86–2.30 Å
O ×4 at 0.3083 0.9055 0.4431; neighbours 1 P at 1.53 Å, 3 Li at 1.86–2.31 Å
O ×4 at 0.6369 0.7453 0.3347; neighbours 1 P at 1.55 Å, 2 Fe at 2.03 Å
O ×4 at 0.2582 0.1408 0.4687; neighbours 1 P at 1.53 Å, 1 Fe at 1.94 Å
O ×4 at 0.4256 0.0431 0.3989; neighbours 1 P at 1.53 Å, 1 Fe at 1.94 Å
Volume 453.5 Å³ per formula unit, formation energy -9495 kJ/mol

Crystal structures of Fe3P2O16 (±3 kcal/mol)

A) P-1, 293.3 Å³ per formula unit, energy above the lowest 6.3 kcal/mol; a = 7.504 Å, b = 8.346 Å, c = 10.399 Å, α = 67.2 °, β = 87.5 °, γ = 77.9 °
   Fe: 5 to 6 O at 1.84–2.16 Å
   P: 4 O at 1.51–1.59 Å
   O: 0 to 1 P at 1.51–1.59 Å, 0 to 2 Fe at 1.84–2.16 Å, 0 to 1 O at 1.21–1.33 Å
B) P-1, 305.9 Å³ per formula unit, energy above the lowest 21.0 kcal/mol; a = 4.429 Å, b = 7.961 Å, c = 9.243 Å, α = 102.2 °, β = 102.0 °, γ = 97.9 °
   Fe: 4 to 6 O at 1.87–2.34 Å
   P: 4 O at 1.53–1.55 Å
   O: 0 to 1 P at 1.53–1.55 Å, 0 to 2 Fe at 1.87–2.34 Å, 0 to 1 O at 1.21–1.31 Å
C) C2, 288.2 Å³ per formula unit, energy above the lowest 9.2 kcal/mol; a = 10.179 Å, b = 13.507 Å, c = 4.569 Å, β = 113.4 °
   Fe: 6 O at 1.85–2.27 Å
   P: 4 O at 1.52–1.57 Å
   O: 0 to 1 P at 1.52–1.57 Å, 0 to 2 Fe at 1.85–2.27 Å, 0 to 1 O at 1.21–1.32 Å
D) P1, 265.0 Å³ per formula unit, energy above the lowest 0.0 kcal/mol; a = 4.588 Å, b = 6.825 Å, c = 9.315 Å, α = 108.9 °, β = 99.8 °, γ = 98.8 °
   Fe: 5 to 6 O at 1.83–2.54 Å
   P: 4 O at 1.52–1.57 Å
   O: 0 to 1 P at 1.52–1.57 Å, 0 to 2 Fe at 1.83–2.54 Å, 0 to 1 O at 1.21–1.40 Å
E) P1, 258.1 Å³ per formula unit, energy above the lowest 13.5 kcal/mol; a = 4.519 Å, b = 7.357 Å, c = 7.931 Å, α = 81.7 °, β = 83.7 °, γ = 83.7 °
   Fe: 5 O at 1.88–2.23 Å
   P: 4 O at 1.51–1.58 Å
   O: 0 to 1 P at 1.51–1.58 Å, 0 to 2 Fe at 1.88–2.23 Å, 0 to 2 O at 1.20–1.44 Å

Crystal structures of Li3Fe5P6O24 (±7 meV/atom)

A) C2/c, 510.6 Å³ per formula unit, relative energy 0 meV/atom
   Li: 3 to 4 O at 2.02–2.31 Å
   Fe: 5 to 6 O at 1.91–2.20 Å
   P: 4 O at 1.50–1.58 Å
   O: 1 P at 1.50–1.58 Å, 1 to 2 Fe at 1.91–2.20 Å, 0 to 1 Li at 2.02–2.31 Å

B) P1, 434.1 Å³ per formula unit, relative energy 22 meV/atom
   Li: 4 O at 1.81–2.45 Å
   Fe: 4 to 6 O at 1.83–2.39 Å
   P: 4 O at 1.47–1.58 Å
   O: 1 P at 1.47–1.58 Å, 0 to 2 Fe at 1.83–2.39 Å, 0 to 2 Li at 1.81–2.45 Å

Average Zn voltages between lowest structures, 0 K (±0.12 V)

FeS2: step FeS2 to ZnFeS2; Zn per unit of it 0 to 1; voltage against Zn metal 0.61 V.

Relaxed crystal structures (±0.04 eV/atom)

FeTh2S5
Space group C2/c (No. 15), 32 atoms in the conventional cell
Cell: a = 14.891 Å, b = 6.374 Å, c = 7.198 Å, β = 96.65 °
Th ×8 at 0.3944 0.7221 0.9247
Fe ×4 at 0.2500 0.7500 0.5000
S ×4 at 0.5000 0.4245 0.7500
S ×8 at 0.4108 0.8713 0.5681
S ×8 at 0.2210 0.9229 0.8114
Volume 169.6 Å³ per formula unit, formation energy -1.845 eV/atom

---

FeTi3S6
Space group R-3 (No. 148), 30 atoms in the conventional cell
Cell: a = 5.884 Å, c = 17.181 Å
Ti ×3 at 0.6667 0.3333 0.3333
Ti ×6 at 0.6667 0.3333 0.6660
Fe ×3 at 0.0000 0.0000 0.5000
S ×18 at 0.3348 0.3362 0.5824
Volume 171.7 Å³ per formula unit, formation energy -1.341 eV/atom

---

FeTi4S8
Space group C2/m (No. 12), 26 atoms in the conventional cell
Cell: a = 11.435 Å, b = 6.804 Å, c = 8.161 Å, β = 133.94 °
Ti ×4 at 0.0000 0.7391 0.5000
Ti ×4 at 0.2447 0.5000 0.9925
Fe ×2 at 0.5000 0.5000 0.0000
S ×8 at 0.7080 0.7508 0.1698
S ×4 at 0.5440 0.0000 0.3325
S ×4 at 0.5380 0.5000 0.3330
Volume 228.6 Å³ per formula unit, formation energy -1.364 eV/atom

---

Tl2Fe3S4
Space group Ibam (No. 72), 36 atoms in the conventional cell
Cell: a = 5.438 Å, b = 10.673 Å, c = 13.128 Å
Tl ×8 at 0.2386 0.6239 0.0000
Fe ×4 at 0.0000 0.0000 0.7500
Fe ×8 at 0.5000 0.2408 0.7500
S ×16 at 0.2347 0.8704 0.1477
Volume 190.5 Å³ per formula unit, formation energy -0.437 eV/atom

Crystal structures of MgFe4S6O46 (±40 kJ/mol)

1) P1, 857.1 Å³ per formula unit, relative energy 597.8 kJ/mol; a = 7.111 Å, b = 8.034 Å, c = 16.440 Å, α = 97.6 °, β = 95.0 °, γ = 111.5 °
   Mg: 6 O at 1.93–2.21 Å
   Fe: 4 to 5 O at 1.62–1.93 Å
   S: 4 O at 1.41–1.60 Å
   O: 0 to 1 S at 1.41–1.60 Å, 0 to 2 Fe at 1.62–1.93 Å, 0 to 1 Mg at 1.93–2.21 Å, 0 to 2 O at 1.20–1.29 Å
2) P1, 909.6 Å³ per formula unit, relative energy 0.0 kJ/mol; a = 8.584 Å, b = 9.054 Å, c = 13.068 Å, α = 81.5 °, β = 83.3 °, γ = 65.1 °
   Mg: 6 O at 1.92–2.18 Å
   Fe: 5 to 6 O at 1.92–2.45 Å
   S: 4 O at 1.42–1.52 Å
   O: 0 to 1 S at 1.42–1.52 Å, 0 to 1 Fe at 1.92–2.45 Å, 0 to 1 Mg at 1.92–2.18 Å, 0 to 2 O at 1.20–1.35 Å

Fe sulfides (±0.03 eV per atom of the compound)

{"compound": "FeS", "S per Fe": "1.00", "formation energy per Fe (eV)": "-0.93", "formation energy per S (eV)": "-0.93"}
{"compound": "FeS2", "S per Fe": "2.00", "formation energy per Fe (eV)": "-1.74", "formation energy per S (eV)": "-0.87"}

FeS + S → FeS2: -0.81 ± 0.1 eV, or -0.81 per S